Crystal structures (calculated, from a machine-learned potential, ±5 kJ/mol per atom)

Cu2H2CO5
Space group P2_1/c (No. 14), 40 atoms in the conventional cell
Cell: a = 3.212 Å, b = 11.882 Å, c = 9.479 Å, β = 99.09 °
Cu ×4 at 0.6177 0.2889 0.5013; neighbours 5 O at 1.89–2.47 Å
Cu ×4 at 0.1199 0.3936 0.7679; neighbours 6 O at 1.91–2.34 Å
H ×4 at 0.6669 0.4041 0.9839; neighbours 1 O at 0.98 Å
H ×4 at 0.6764 0.4930 0.5906; neighbours 1 O at 0.97 Å
C ×4 at 0.0275 0.1411 0.7336; neighbours 3 O at 1.27–1.30 Å
O ×4 at 0.1596 0.1362 0.8690; neighbours 1 C at 1.29 Å, 2 Cu at 1.99–2.47 Å
O ×4 at 0.0567 0.2358 0.6670; neighbours 1 C at 1.30 Å, 2 Cu at 2.04–2.10 Å
O ×4 at 0.8602 0.0567 0.6655; neighbours 1 C at 1.27 Å, 1 Cu at 2.04 Å
O ×4 at 0.5970 0.3511 0.9050; neighbours 1 H at 0.98 Å, 3 Cu at 1.89–2.34 Å
O ×4 at 0.6407 0.4168 0.6235; neighbours 1 H at 0.97 Å, 3 Cu at 1.91–2.34 Å
Volume 89.3 Å³ per formula unit, formation energy -1103 kJ/mol

CuH6C4O8
Space group Pbca (No. 61), 76 atoms in the conventional cell
Cell: a = 7.479 Å, b = 8.414 Å, c = 13.538 Å
Cu ×4 at 0.5000 0.5000 0.0000; neighbours 6 O at 1.96–2.37 Å
H ×8 at 0.5234 0.1908 0.3229; neighbours 1 O at 0.99 Å
H ×8 at 0.7310 0.7647 0.0538; neighbours 1 C at 1.09 Å
H ×8 at 0.6875 0.0089 0.7979; neighbours 1 C at 1.09 Å
C ×8 at 0.6306 0.5342 0.2286; neighbours 1 H at 1.09 Å, 2 O at 1.22–1.32 Å
C ×8 at 0.2775 0.7248 0.5186; neighbours 1 H at 1.09 Å, 2 O at 1.25–1.27 Å
O ×8 at 0.8379 0.9728 0.1491; neighbours 1 C at 1.22 Å, 1 Cu at 2.37 Å
O ×8 at 0.9065 0.8000 0.9429; neighbours 1 C at 1.27 Å, 1 Cu at 1.98 Å
O ×8 at 0.5255 0.6580 0.2418; neighbours 1 H at 0.99 Å, 1 C at 1.32 Å
O ×8 at 0.7955 0.3911 0.4403; neighbours 1 C at 1.25 Å, 1 Cu at 1.96 Å
Volume 213.0 Å³ per formula unit, formation energy -1746 kJ/mol

CuH8C4O5
Space group C2/c (No. 15), 144 atoms in the conventional cell
Cell: a = 12.982 Å, b = 8.438 Å, c = 13.585 Å, β = 116.44 °
Cu ×8 at 0.5513 0.9146 0.4552; neighbours 5 O at 1.94–2.13 Å
H ×8 at 0.2449 0.0927 0.1518; neighbours 1 C at 1.09 Å
H ×8 at 0.1456 0.1045 0.2092; neighbours 1 C at 1.09 Å
H ×8 at 0.6833 0.4185 0.1721; neighbours 1 C at 1.09 Å
H ×8 at 0.5906 0.3885 0.3269; neighbours 1 C at 1.09 Å
H ×8 at 0.5617 0.5036 0.4225; neighbours 1 C at 1.09 Å
H ×8 at 0.6978 0.4123 0.4623; neighbours 1 C at 1.09 Å
H ×8 at 0.6143 0.8409 0.2978; neighbours 1 O at 0.97 Å
H ×8 at 0.6886 0.7181 0.3859; neighbours 1 O at 0.97 Å
C ×8 at 0.3158 0.0204 0.3174; neighbours 2 O at 1.26 Å, 1 C at 1.50 Å
C ×8 at 0.2148 0.0357 0.2062; neighbours 3 H at 1.09 Å, 1 C at 1.50 Å
C ×8 at 0.5662 0.2520 0.4466; neighbours 2 O at 1.26 Å, 1 C at 1.50 Å
C ×8 at 0.6053 0.3999 0.4120; neighbours 3 H at 1.09 Å, 1 C at 1.50 Å
O ×8 at 0.3133 0.0917 0.3981; neighbours 1 C at 1.26 Å, 1 Cu at 1.99 Å
O ×8 at 0.3997 0.9374 0.3237; neighbours 1 C at 1.27 Å, 1 Cu at 1.99 Å
O ×8 at 0.5059 0.2681 0.4976; neighbours 1 C at 1.26 Å, 1 Cu at 1.94 Å
O ×8 at 0.5978 0.1210 0.4236; neighbours 1 C at 1.27 Å, 1 Cu at 1.95 Å
O ×8 at 0.6219 0.7864 0.3640; neighbours 2 H at 0.97 Å, 1 Cu at 2.13 Å
Volume 166.6 Å³ per formula unit, formation energy -1294 kJ/mol

CuH10C2O8
Space group P2_1/c (No. 14), 84 atoms in the conventional cell
Cell: a = 8.062 Å, b = 8.106 Å, c = 13.404 Å, β = 115.15 °
Cu ×2 at 0.5000 0.5000 0.0000; neighbours 6 O at 1.95–2.35 Å
Cu ×2 at 0.0000 0.5000 0.5000; neighbours 6 O at 1.97–2.34 Å
H ×4 at 0.7099 0.9678 0.7301; neighbours 1 O at 0.98 Å
H ×4 at 0.2457 0.2795 0.2739; neighbours 1 O at 0.98 Å
H ×4 at 0.6606 0.3006 0.4552; neighbours 1 C at 1.09 Å
H ×4 at 0.9872 0.1042 0.7897; neighbours 1 O at 0.98 Å
H ×4 at 0.8333 0.7984 0.5444; neighbours 1 C at 1.09 Å
H ×4 at 0.8223 0.3064 0.2992; neighbours 1 O at 0.98 Å
H ×4 at 0.9182 0.6715 0.8348; neighbours 1 O at 0.98 Å
H ×4 at 0.5199 0.6126 0.2077; neighbours 1 O at 0.98 Å
H ×4 at 0.5877 0.3192 0.6751; neighbours 1 O at 0.98 Å
H ×4 at 0.7224 0.0460 0.2524; neighbours 1 O at 0.98 Å
C ×4 at 0.2243 0.7249 0.9902; neighbours 1 H at 1.09 Å, 2 O at 1.25 Å
C ×4 at 0.7196 0.7246 0.4865; neighbours 1 H at 1.09 Å, 2 O at 1.25 Å
O ×4 at 0.8937 0.0911 0.8175; neighbours 2 H at 0.98 Å, 1 Cu at 2.34 Å
O ×4 at 0.0647 0.7834 0.9571; neighbours 1 C at 1.26 Å, 1 Cu at 1.98 Å
O ×4 at 0.8431 0.6317 0.7602; neighbours 2 H at 0.98 Å
O ×4 at 0.5602 0.7152 0.9506; neighbours 1 C at 1.26 Å, 1 Cu at 2.00 Å
O ×4 at 0.7509 0.5853 0.4576; neighbours 1 C at 1.25 Å, 1 Cu at 1.97 Å
O ×4 at 0.2536 0.5847 0.9616; neighbours 1 C at 1.25 Å, 1 Cu at 1.95 Å
O ×4 at 0.3854 0.3936 0.8197; neighbours 2 H at 0.98 Å, 1 Cu at 2.35 Å
O ×4 at 0.6591 0.1496 0.2521; neighbours 2 H at 0.98 Å
Volume 198.2 Å³ per formula unit, formation energy -2122 kJ/mol